## Relaxed crystal structure (computed, from a machine-learned potential, ±5 kJ/mol per atom)

### LuCuGe
Space group P-6m2 (No. 187), 3 atoms in the conventional cell
Cell: a = 4.144 Å, c = 3.576 Å
Lu ×1; neighbours 6 Ge at 2.99 Å, 6 Cu at 2.99 Å, 8 Lu at 3.58–4.14 Å
Cu ×1; neighbours 3 Ge at 2.39 Å, 6 Lu at 2.99 Å
Ge ×1; neighbours 3 Cu at 2.39 Å, 6 Lu at 2.99 Å
Volume 53.2 Å³ per formula unit, formation energy -193 kJ/mol